# Relaxed crystal structure (computed, from a machine-learned potential, ±0.03 eV/atom)

### Rb2NdI5
Space group Pnma (No. 62), 32 atoms in the conventional cell
Cell: a = 14.326 Å, b = 9.912 Å, c = 9.123 Å
Rb ×8 at 0.6707 0.0090 0.4242; neighbours 9 I at 3.61–4.14 Å
Nd ×4 at 0.9938 0.7500 0.4212; neighbours 7 I at 3.12–3.24 Å
I ×4 at 0.8118 0.7500 0.6112; neighbours 1 Nd at 3.13 Å, 4 Rb at 3.69–3.73 Å
I ×8 at 0.9312 0.0474 0.3258; neighbours 2 Nd at 3.20–3.24 Å, 3 Rb at 3.86–4.14 Å
I ×4 at 0.9933 0.7500 0.0722; neighbours 1 Nd at 3.18 Å, 4 Rb at 3.61 Å
I ×4 at 0.7071 0.7500 0.1503; neighbours 1 Nd at 3.12 Å, 4 Rb at 3.61 Å
Volume 323.9 Å³ per formula unit, formation energy -1.724 eV/atom